## SnCl4 with chlorides of the alkali metals (calculated, ±6 kJ/mol)

element  reaction                   energy per formula unit of product (kJ/mol)
K        2 KCl + SnCl4 → K2SnCl6    -83
Rb       2 RbCl + SnCl4 → Rb2SnCl6  -118
Cs       2 CsCl + SnCl4 → Cs2SnCl6  -146

* * *

## SnCl2 with chlorides of the alkali metals (±0.06 eV)

element: Na, K, Cs
reaction: NaCl + 2 SnCl2 → NaSn2Cl5, KCl + 2 SnCl2 → KSn2Cl5, CsCl + 2 SnCl2 → CsSn2Cl5
reaction energy per formula unit formed (eV): -0.02, -0.18, -0.40
change in volume (%): 4.9, -0.3, 7.2